## Crystal structure (computed, ±3 kJ/mol per atom)

MoS2
Space group P-6m2 (No. 187), 9 atoms in the conventional cell
Cell: a = 3.145 Å, c = 27.278 Å
Mo ×1 at 0.6667 0.3333 0.0000
Mo ×2 at 0.3333 0.6667 0.7752
S ×2 at 0.3333 0.6667 0.0573
S ×2 at 0.6667 0.3333 0.8326
S ×2 at 0.6667 0.3333 0.2821
Volume 77.9 Å³ per formula unit, formation energy −271 kJ/mol

---

## Crystal structures

### MoS2
Space group P6_3/mmc (No. 194), 6 atoms in the conventional cell
Cell: a = 3.147 Å, c = 12.257 Å
Mo ×2 at 0.6667 0.3333 0.2500; neighbours 6 S at 2.40 Å
S ×4 at 0.6667 0.3333 0.6224; neighbours 3 Mo at 2.40 Å
Volume 52.6 Å³ per formula unit, formation energy −278 kJ/mol

### MoS2
Space group C2 (No. 5), 12 atoms in the conventional cell
Cell: a = 10.201 Å, b = 5.373 Å, c = 5.046 Å, β = 112.82 °
Mo ×4 at 0.8881 0.8493 0.0977; neighbours 4 S at 2.23–2.36 Å, 1 Mo at 2.82 Å
S ×4 at 0.7592 0.1259 0.2690; neighbours 2 Mo at 2.23–2.36 Å
S ×2 at 0.0000 0.1801 0.0000; neighbours 2 Mo at 2.27 Å
S ×2 at 0.0000 0.6196 0.5000; neighbours 2 Mo at 2.27 Å
Volume 63.7 Å³ per formula unit, formation energy −61 kJ/mol

### MoS2
Space group R3m (No. 160), 9 atoms in the conventional cell
Cell: a = 3.148 Å, c = 18.372 Å
Mo ×3 at 0.6667 0.3333 0.3331; neighbours 6 S at 2.40 Å
S ×3 at 0.3333 0.6667 0.0849; neighbours 3 Mo at 2.40 Å
S ×3 at 0.0000 0.0000 0.2481; neighbours 3 Mo at 2.40 Å
Volume 52.6 Å³ per formula unit, formation energy −278 kJ/mol

### MoS2
Space group R-3m (No. 166), 9 atoms in the conventional cell
Cell: a = 3.161 Å, c = 18.315 Å
Mo ×3 at 0.6667 0.3333 0.3333; neighbours 6 S at 2.42 Å
S ×6 at 0.0000 0.0000 0.2469; neighbours 3 Mo at 2.42 Å
Volume 52.8 Å³ per formula unit, formation energy −191 kJ/mol

### MoS3
Space group P2_1/m (No. 11), 8 atoms in the conventional cell
Cell: a = 5.910 Å, b = 4.441 Å, c = 7.467 Å, β = 105.12 °
Mo ×2 at 0.7049 0.2500 0.7014; neighbours 5 S at 2.10–2.52 Å
S ×2 at 0.5461 0.7500 0.6278; neighbours 3 Mo at 2.42–2.52 Å
S ×2 at 0.0568 0.2500 0.6897; neighbours 1 Mo at 2.10 Å
S ×2 at 0.7018 0.2500 0.9849; neighbours 1 Mo at 2.12 Å
Volume 94.6 Å³ per formula unit, formation energy −86 kJ/mol

### MoS2
Space group P-3m1 (No. 164), 12 atoms in the conventional cell
Cell: a = 3.146 Å, c = 33.200 Å
Mo ×2 at 0.6667 0.3333 0.9076; neighbours 6 S at 2.40 Å
Mo ×2 at 0.6667 0.3333 0.2772; neighbours 6 S at 2.40 Å
S ×2 at 0.3333 0.6667 0.9547; neighbours 3 Mo at 2.40 Å
S ×2 at 0.3333 0.6667 0.3242; neighbours 3 Mo at 2.40 Å
S ×2 at 0.6667 0.3333 0.7700; neighbours 3 Mo at 2.40 Å
S ×2 at 0.6667 0.3333 0.1395; neighbours 3 Mo at 2.40 Å
Volume 71.1 Å³ per formula unit, formation energy −272 kJ/mol